Crystal structure (computed, from a machine-learned potential, ±0.03 eV/atom)

### CaBi4O8
Space group Cm (No. 8), 26 atoms in the conventional cell
Cell: a = 13.616 Å, b = 3.441 Å, c = 9.413 Å, β = 111.29 °
Ca ×2 at 0.8364 0.5000 0.7880
Bi ×2 at 0.6256 0.0000 0.4815
Bi ×2 at 0.6055 0.5000 0.8545
Bi ×2 at 0.8765 0.0000 0.1274
Bi ×2 at 0.8428 0.5000 0.4389
O ×2 at 0.9452 0.0000 0.3593
O ×2 at 0.9524 0.5000 0.0698
O ×2 at 0.5027 0.0000 0.7603
O ×2 at 0.6515 0.5000 0.6679
O ×2 at 0.6750 0.5000 0.3674
O ×2 at 0.7745 0.0000 0.9079
O ×2 at 0.8003 0.0000 0.5916
O ×2 at 0.7917 0.5000 0.1767
Volume 205.4 Å³ per formula unit, formation energy -1.359 eV/atom